Relaxed crystal structure (computed, ±0.7 kcal/mol per atom)

Rb2TlAsI6
Space group Fm-3m (No. 225), 40 atoms in the conventional cell
Cell: a = 11.969 Å
Rb ×8; neighbours 12 I at 4.23 Å
Tl ×4; neighbours 6 I at 3.16 Å
As ×4; neighbours 6 I at 2.82 Å
I ×24; neighbours 1 As at 2.82 Å, 1 Tl at 3.16 Å, 4 Rb at 4.23 Å
Volume 428.6 Å³ per formula unit, formation energy -191 kcal/mol